Relaxed crystal structures (computed, machine-learned potential, ±3 kJ/mol per atom)

### CsNaMg6O7
Space group Cm (No. 8), 30 atoms in the conventional cell
Cell: a = 8.462 Å, b = 8.169 Å, c = 6.285 Å, β = 90.79 °
Cs ×2 at 0.4997 0.5000 0.6471; neighbours 11 O at 2.67–3.85 Å
Na ×2 at 0.1372 0.0000 0.1735; neighbours 5 O at 2.06–2.68 Å
Mg ×2 at 0.4223 0.0000 0.9713; neighbours 4 O at 1.96–2.04 Å
Mg ×2 at 0.4182 0.0000 0.4679; neighbours 4 O at 1.98–2.06 Å
Mg ×4 at 0.7008 0.7992 0.7266; neighbours 3 O at 1.88–1.96 Å
Mg ×4 at 0.7490 0.8319 0.2235; neighbours 4 O at 1.87–2.09 Å
O ×2 at 0.8993 0.0000 0.2424; neighbours 2 Mg at 1.87 Å, 1 Na at 2.06 Å, 2 Cs at 2.67–3.85 Å
O ×2 at 0.5747 0.0000 0.7223; neighbours 4 Mg at 1.96–2.06 Å, 1 Cs at 3.63 Å
O ×2 at 0.5622 0.0000 0.2227; neighbours 4 Mg at 1.96–2.09 Å
O ×4 at 0.2701 0.1890 0.9724; neighbours 3 Mg at 1.88–2.01 Å, 1 Na at 2.30 Å, 2 Cs at 3.42–3.81 Å
O ×4 at 0.2663 0.1891 0.4768; neighbours 3 Mg at 1.90–2.01 Å, 1 Na at 2.68 Å, 2 Cs at 2.95–3.38 Å
Volume 217.2 Å³ per formula unit, formation energy -3544 kJ/mol

### SrAl2Te4
Space group I422 (No. 97), 14 atoms in the conventional cell
Cell: a = 8.219 Å, c = 6.657 Å
Sr ×2 at 0.0000 0.0000 0.0000; neighbours 8 Te at 3.46 Å
Al ×4 at 0.5000 0.0000 0.0000; neighbours 4 Te at 2.62 Å
Te ×8 at 0.6736 0.8264 0.2500; neighbours 2 Al at 2.62 Å, 2 Sr at 3.46 Å
Volume 224.8 Å³ per formula unit, formation energy -687 kJ/mol
Same arrangement of atoms: SrGa2Te4

### Ti3NbV2P6O24
Space group R3 (No. 146), 108 atoms in the conventional cell
Cell: a = 8.660 Å, c = 20.456 Å
Ti ×3 at 0.3333 0.6667 0.0227; neighbours 6 O at 1.87–2.03 Å
Ti ×3 at 0.3333 0.6667 0.8079; neighbours 6 O at 1.96–2.06 Å, 1 V at 2.88 Å
Ti ×3 at 0.3333 0.6667 0.3100; neighbours 6 O at 1.96–2.06 Å
Nb ×3 at 0.3333 0.6667 0.5253; neighbours 6 O at 1.98–2.09 Å
V ×3 at 0.3333 0.6667 0.6673; neighbours 6 O at 2.17 Å, 1 Ti at 2.88 Å
V ×3 at 0.3333 0.6667 0.1682; neighbours 6 O at 2.18 Å
P ×9 at 0.6627 0.6295 0.0825; neighbours 4 O at 1.50–1.55 Å
P ×9 at 0.2895 0.2926 0.2494; neighbours 4 O at 1.50–1.56 Å
O ×9 at 0.5380 0.6816 0.3564; neighbours 1 P at 1.50 Å, 1 Ti at 1.96 Å
O ×9 at 0.8286 0.8146 0.0752; neighbours 1 P at 1.53 Å, 1 Ti at 2.06 Å, 1 V at 2.17 Å
O ×9 at 0.6664 0.5342 0.1454; neighbours 1 P at 1.54 Å, 1 Nb at 1.98 Å
O ×9 at 0.4972 0.6522 0.0902; neighbours 1 P at 1.55 Å, 1 Ti at 2.03 Å, 1 V at 2.18 Å
O ×9 at 0.2026 0.1927 0.1879; neighbours 1 P at 1.50 Å, 1 Ti at 1.96 Å
O ×9 at 0.4768 0.3126 0.2595; neighbours 1 P at 1.56 Å, 1 Nb at 2.09 Å, 1 V at 2.18 Å
O ×9 at 0.3139 0.4796 0.2433; neighbours 1 P at 1.53 Å, 1 Ti at 2.06 Å, 1 V at 2.18 Å
O ×9 at 0.3415 0.4841 0.9766; neighbours 1 P at 1.53 Å, 1 Ti at 1.87 Å
Volume 442.9 Å³ per formula unit, formation energy -9390 kJ/mol